Relaxed crystal structures (computed, ±0.05 eV/atom)

MgLuCrS4
Space group Imma (No. 74), 28 atoms in the conventional cell
Cell: a = 7.375 Å, b = 7.514 Å, c = 10.521 Å
Lu ×4 at 0.5000 0.0000 0.5000
Mg ×4 at 0.0000 0.2500 0.6247
Cr ×4 at 0.2500 0.2500 0.2500
S ×8 at 0.0000 0.9691 0.7483
S ×8 at 0.2534 0.7500 0.5186
Volume 145.7 Å³ per formula unit, formation energy -1.625 eV/atom

Ca3Sc2N4
Space group Pnna (No. 52), 36 atoms in the conventional cell
Cell: a = 9.265 Å, b = 11.305 Å, c = 5.759 Å
Ca ×8 at 0.3938 0.5911 0.3363
Ca ×4 at 0.4424 0.2500 0.2500
Sc ×4 at 0.7500 0.0000 0.2930
Sc ×4 at 0.7212 0.7500 0.2500
N ×8 at 0.6401 0.8928 0.0460
N ×8 at 0.6445 0.1463 0.4495
Volume 150.8 Å³ per formula unit, formation energy -1.241 eV/atom

Ta4P4S29
Space group P4_32_12 (No. 96), 148 atoms in the conventional cell
Cell: a = 15.500 Å, c = 13.598 Å
Ta ×8 at 0.1796 0.6720 0.7790
Ta ×8 at 0.1807 0.6715 0.2800
P ×8 at 0.1834 0.5090 0.9286
P ×8 at 0.1849 0.5080 0.4297
S ×8 at 0.2548 0.0221 0.9526
S ×8 at 0.2517 0.0218 0.4507
S ×8 at 0.2569 0.4634 0.0406
S ×8 at 0.2562 0.4624 0.5438
S ×8 at 0.1289 0.3673 0.1962
S ×8 at 0.1279 0.3662 0.6968
S ×8 at 0.4195 0.0851 0.0699
S ×8 at 0.4189 0.0860 0.5701
S ×8 at 0.2159 0.1773 0.1143
S ×8 at 0.2161 0.1765 0.6145
S ×8 at 0.3068 0.2727 0.1181
S ×8 at 0.3066 0.2721 0.6177
S ×8 at 0.5547 0.5366 0.6549
S ×8 at 0.4466 0.5136 0.4467
S ×4 at 0.0485 0.0485 0.0000
Volume 816.7 Å³ per formula unit, formation energy -0.541 eV/atom